Relaxed crystal structures (calculated, ±0.03 eV/atom)

### Ba6Ti7Sb9O42
Space group Cm (No. 8), 128 atoms in the conventional cell
Cell: a = 8.987 Å, b = 15.512 Å, c = 11.886 Å, β = 90.03 °
Ba ×2 at 0.0943 0.5000 0.2443
Ba ×2 at 0.9129 0.5000 0.7529
Ba ×4 at 0.2018 0.2049 0.2434
Ba ×4 at 0.2917 0.3028 0.7521
Ti ×2 at 0.2530 0.5000 0.9146
Ti ×2 at 0.2534 0.5000 0.6039
Ti ×2 at 0.7497 0.5000 0.1022
Ti ×4 at 0.6267 0.6260 0.6030
Ti ×4 at 0.3691 0.6213 0.0956
Sb ×2 at 0.7438 0.5000 0.4133
Sb ×4 at 0.9982 0.6662 0.9976
Sb ×4 at 0.0013 0.6660 0.5011
Sb ×4 at 0.1184 0.1215 0.9134
Sb ×4 at 0.8806 0.1214 0.4103
O ×2 at 0.3059 0.5000 0.0822
O ×2 at 0.3028 0.5000 0.4195
O ×2 at 0.2863 0.5000 0.7479
O ×4 at 0.1006 0.5854 0.6011
O ×4 at 0.0980 0.5867 0.8966
O ×2 at 0.7139 0.5000 0.2524
O ×4 at 0.1711 0.6563 0.1012
O ×4 at 0.1722 0.6569 0.3956
O ×2 at 0.7046 0.5000 0.5755
O ×2 at 0.7002 0.5000 0.9244
O ×4 at 0.8974 0.5842 0.0990
O ×4 at 0.9018 0.5855 0.3956
O ×4 at 0.8250 0.6572 0.8935
O ×4 at 0.8257 0.6578 0.5990
O ×4 at 0.6045 0.6015 0.0766
O ×4 at 0.6029 0.6011 0.4245
O ×4 at 0.0724 0.7586 0.5996
O ×4 at 0.0718 0.7564 0.8925
O ×4 at 0.1042 0.1055 0.7507
O ×4 at 0.9294 0.7560 0.3964
O ×4 at 0.9254 0.7586 0.0942
O ×4 at 0.8997 0.1014 0.5731
O ×4 at 0.9027 0.1017 0.9275
O ×4 at 0.8971 0.1117 0.2499
Volume 828.5 Å³ per formula unit, formation energy -2.590 eV/atom

### TlBaSb2O6
Space group I4/mmm (No. 139), 40 atoms in the conventional cell
Cell: a = 3.757 Å, c = 45.398 Å
Ba ×4 at 0.0000 0.0000 0.1608
Tl ×4 at 0.5000 0.5000 0.2249
Sb ×4 at 0.5000 0.5000 0.0309
Sb ×4 at 0.0000 0.0000 0.3995
O ×8 at 0.0000 0.5000 0.3801
O ×8 at 0.5000 0.0000 0.0413
O ×4 at 0.0000 0.0000 0.2303
O ×4 at 0.0000 0.0000 0.3186
Volume 160.2 Å³ per formula unit, formation energy -1.505 eV/atom

### TlBa2Sb2O7
Space group Pmm2 (No. 25), 12 atoms in the conventional cell
Cell: a = 4.017 Å, b = 11.895 Å, c = 4.014 Å
Ba ×2 at 0.0000 0.2113 0.4781
Tl ×1 at 0.5000 0.0000 0.9884
Sb ×2 at 0.5000 0.3819 0.9778
O ×1 at 0.0000 0.0000 0.7409
O ×2 at 0.0000 0.3651 0.9741
O ×2 at 0.5000 0.3640 0.4779
O ×2 at 0.5000 0.2116 0.9780
Volume 191.8 Å³ per formula unit, formation energy -1.870 eV/atom

### Tl2Ba2Sb3O10
Space group P1 (No. 1), 17 atoms in the conventional cell
Cell: a = 3.777 Å, b = 3.797 Å, c = 19.559 Å, α = 95.54 °, β = 95.33 °, γ = 90.00 °
Ba ×1 at 0.1559 0.2032 0.2964
Ba ×1 at 0.8501 0.9042 0.7030
Tl ×1 at 0.7256 0.8252 0.4406
Tl ×1 at 0.2820 0.3835 0.5586
Sb ×1 at 0.4173 0.4747 0.8439
Sb ×1 at 0.5873 0.6335 0.1555
Sb ×1 at 0.4932 0.5555 0.9999
O ×1 at 0.8981 0.4545 0.8036
O ×1 at 0.3315 0.3769 0.6637
O ×1 at 0.3984 0.9549 0.8044
O ×1 at 0.7764 0.7454 0.5468
O ×1 at 0.5030 0.0687 0.0262
O ×1 at 0.6071 0.1530 0.1948
O ×1 at 0.6749 0.7148 0.3355
O ×1 at 0.1069 0.6534 0.1956
O ×1 at 0.2313 0.1990 0.4524
O ×1 at 0.9796 0.5422 0.9722
Volume 277.9 Å³ per formula unit, formation energy -1.580 eV/atom

### Ba2YSbO6
Space group P1 (No. 1), 10 atoms in the conventional cell
Cell: a = 5.268 Å, b = 5.682 Å, c = 6.872 Å, α = 108.20 °, β = 106.63 °, γ = 101.25 °
Ba ×1 at 0.4573 0.6987 0.5923
Ba ×1 at 0.9379 0.2615 0.7083
Y ×1 at 0.0418 0.0556 0.2189
Sb ×1 at 0.6875 0.4619 0.1473
O ×1 at 0.7009 0.1239 0.9676
O ×1 at 0.8324 0.6334 0.9774
O ×1 at 0.9372 0.4258 0.3958
O ×1 at 0.3073 0.3309 0.1095
O ×1 at 0.3574 0.1902 0.5366
O ×1 at 0.7403 0.8181 0.3463
Volume 177.9 Å³ per formula unit, formation energy -2.732 eV/atom

### Ba2YSbO6
Space group Fm-3m (No. 225), 40 atoms in the conventional cell
Cell: a = 8.383 Å
Ba ×8 at 0.2500 0.2500 0.2500
Y ×4 at 0.0000 0.5000 0.0000
Sb ×4 at 0.5000 0.0000 0.5000
O ×24 at 0.5000 0.2361 0.5000
Volume 147.3 Å³ per formula unit, formation energy -3.071 eV/atom
Same arrangement of atoms: Sr2EuNbO6, Sr2HfSnO6, Rb2LiBiF6, Sr2NiBiO6